# Crystal structures (calculated, machine-learned potential, ±1.2 kcal/mol per atom)

LiZn2Al4O8
Space group P-1 (No. 2), 15 atoms in the conventional cell
Cell: a = 5.602 Å, b = 5.615 Å, c = 5.812 Å, α = 63.03 °, β = 63.58 °, γ = 61.70 °
Li ×1 at 0.0000 0.5000 0.5000; neighbours 6 O at 1.96–2.05 Å
Al ×2 at 0.8649 0.3916 0.9350; neighbours 4 O at 1.82–2.00 Å
Al ×1 at 0.5000 0.5000 0.5000; neighbours 6 O at 1.88–2.05 Å
Al ×1 at 0.5000 0.0000 0.5000; neighbours 6 O at 1.88–1.95 Å
Zn ×1 at 0.0000 0.0000 0.5000; neighbours 6 O at 2.01–2.19 Å
Zn ×1 at 0.5000 0.0000 0.0000; neighbours 6 O at 2.07–2.14 Å
O ×2 at 0.7367 0.7677 0.7301; neighbours 2 Al at 1.85–1.90 Å, 2 Zn at 2.04–2.07 Å, 1 Li at 2.05 Å
O ×2 at 0.7115 0.2454 0.2962; neighbours 3 Al at 1.82–1.88 Å, 1 Zn at 2.01 Å
O ×2 at 0.7454 0.2762 0.7573; neighbours 2 Al at 1.89–2.05 Å, 1 Li at 1.99 Å, 2 Zn at 2.14–2.19 Å
O ×2 at 0.2688 0.2609 0.7140; neighbours 3 Al at 1.93–2.00 Å, 1 Li at 1.96 Å, 1 Zn at 2.12 Å
Volume 137.2 Å³ per formula unit, formation energy -884 kcal/mol

Nd3Co4Sn13
Space group Pm-3n (No. 223), 40 atoms in the conventional cell
Cell: a = 9.498 Å
Nd ×6 at 0.5000 0.0000 0.2500; neighbours 12 Sn at 3.30–3.37 Å, 4 Co at 3.36 Å, 2 Nd at 4.75 Å
Co ×8 at 0.2500 0.7500 0.2500; neighbours 6 Sn at 2.59 Å, 3 Nd at 3.36 Å
Sn ×2 at 0.0000 0.0000 0.0000; neighbours 12 Sn at 3.25 Å
Sn ×24 at 0.3038 0.8433 0.0000; neighbours 2 Co at 2.59 Å, 4 Sn at 2.98–3.25 Å, 3 Nd at 3.30–3.37 Å
Volume 428.4 Å³ per formula unit, formation energy -212 kcal/mol
Same arrangement of atoms: Th3Ru4Sn13, Eu3Ir4Sn13, La3Ir4Sn13, Eu3Rh4Sn13

Na5CrO4
Space group P2/c (No. 13), 20 atoms in the conventional cell
Cell: a = 7.221 Å, b = 5.289 Å, c = 9.938 Å, β = 132.17 °
Na ×2 at 0.5000 0.8198 0.2500; neighbours 4 O at 2.29–2.34 Å
Na ×4 at 0.0335 0.2575 0.0584; neighbours 4 O at 2.30–2.44 Å
Na ×4 at 0.5581 0.2575 0.0568; neighbours 4 O at 2.26–2.36 Å
Cr ×2 at 0.0000 0.7804 0.2500; neighbours 4 O at 1.90–1.91 Å
O ×4 at 0.7721 0.9640 0.0269; neighbours 1 Cr at 1.91 Å, 5 Na at 2.26–2.38 Å
O ×4 at 0.7670 0.6007 0.2435; neighbours 1 Cr at 1.90 Å, 5 Na at 2.29–2.44 Å
Volume 140.6 Å³ per formula unit, formation energy -384 kcal/mol

BaLaFeTiO6
Space group F-43m (No. 216), 40 atoms in the conventional cell
Cell: a = 7.882 Å
Ba ×4 at 0.7500 0.7500 0.2500; neighbours 12 O at 2.79 Å
La ×4 at 0.7500 0.2500 0.2500; neighbours 12 O at 2.79 Å
Ti ×4 at 0.0000 0.5000 0.0000; neighbours 6 O at 1.94 Å
Fe ×4 at 0.0000 0.5000 0.5000; neighbours 6 O at 2.00 Å
O ×24 at 0.0000 0.5000 0.2467; neighbours 1 Ti at 1.94 Å, 1 Fe at 2.00 Å, 2 La at 2.79 Å, 2 Ba at 2.79 Å
Volume 122.4 Å³ per formula unit, formation energy -714 kcal/mol
Same arrangement of atoms: SrInNbVO6, KCaTbNbO6, SrNdEuNbO6, CaEuHfNbO6